## Relaxed crystal structure (calculated, ±0.05 eV per atom)

ZrSn
Space group Pmmn (No. 59), 16 atoms in the conventional cell, origin choice 2
Cell: a = 5.254 Å, b = 5.889 Å, c = 11.624 Å
Zr ×2 at 0.7500 0.7500 0.3284
Zr ×2 at 0.7500 0.7500 0.7989
Zr ×4 at 0.7500 0.5002 0.0738
Sn ×4 at 0.7500 0.4968 0.5671
Sn ×2 at 0.7500 0.2500 0.2991
Sn ×2 at 0.7500 0.2500 0.8477
Volume 45.0 Å³ per formula unit, formation energy -0.78 eV per formula unit